Relaxed crystal structure (computed, ±0.03 eV/atom)

LiB2SbO5
Space group P-1 (No. 2), 36 atoms in the conventional cell
Cell: a = 6.852 Å, b = 7.240 Å, c = 9.700 Å, α = 104.55 °, β = 107.82 °, γ = 102.35 °
Li ×2 at 0.1385 0.0034 0.6265; neighbours 4 O at 1.85–2.06 Å
Li ×2 at 0.8869 0.6551 0.8009; neighbours 4 O at 1.98–2.05 Å
B ×2 at 0.6983 0.7792 0.5518; neighbours 3 O at 1.37 Å
B ×2 at 0.3124 0.7234 0.4714; neighbours 3 O at 1.34–1.39 Å
B ×2 at 0.7954 0.7415 0.0562; neighbours 3 O at 1.33–1.42 Å
B ×2 at 0.7728 0.3752 0.9669; neighbours 3 O at 1.35–1.40 Å
Sb ×2 at 0.5833 0.9447 0.8266; neighbours 4 O at 1.98–2.26 Å
Sb ×2 at 0.8047 0.5468 0.3049; neighbours 4 O at 1.98–2.17 Å
O ×2 at 0.8638 0.8067 0.5005; neighbours 1 B at 1.37 Å, 2 Li at 1.91–2.06 Å, 1 Sb at 2.17 Å
O ×2 at 0.7460 0.8297 0.7079; neighbours 1 B at 1.38 Å, 1 Li at 1.98 Å, 1 Sb at 1.99 Å
O ×2 at 0.8023 0.9013 0.0111; neighbours 1 B at 1.33 Å, 1 Sb at 2.10 Å
O ×2 at 0.3385 0.8831 0.5888; neighbours 1 B at 1.34 Å, 1 Li at 1.85 Å, 1 Sb at 2.26 Å
O ×2 at 0.8833 0.4224 0.6280; neighbours 1 B at 1.39 Å, 1 Sb at 1.98 Å, 1 Li at 2.05 Å
O ×2 at 0.8027 0.7524 0.2024; neighbours 1 B at 1.39 Å, 1 Li at 1.96 Å, 1 Sb at 1.99 Å
O ×2 at 0.7698 0.5588 0.9458; neighbours 2 B at 1.40–1.42 Å, 1 Li at 2.01 Å
O ×2 at 0.5097 0.3161 0.5548; neighbours 2 B at 1.38 Å
O ×2 at 0.8134 0.3560 0.1067; neighbours 1 B at 1.35 Å, 1 Li at 2.00 Å, 1 Sb at 2.09 Å
O ×2 at 0.2605 0.7832 0.1585; neighbours 1 B at 1.37 Å, 1 Sb at 1.98 Å
Volume 105.2 Å³ per formula unit, formation energy -2.285 eV/atom

---

Relaxed crystal structures (±5 kJ/mol per atom)

### Sr2GaV2O7
Space group Ima2 (No. 46), 48 atoms in the conventional cell
Cell: a = 21.793 Å, b = 5.431 Å, c = 5.345 Å
Sr ×8; neighbours 9 O at 2.43–3.03 Å
V ×8; neighbours 5 O at 1.79–2.26 Å
Ga ×4; neighbours 4 O at 1.85–1.87 Å
O ×8; neighbours 2 V at 1.79–2.02 Å, 2 Sr at 2.54 Å
O ×4; neighbours 2 Ga at 1.86 Å, 2 Sr at 2.43 Å
O ×8; neighbours 1 Ga at 1.85 Å, 1 V at 2.26 Å, 4 Sr at 2.51–3.03 Å
O ×8; neighbours 2 V at 1.80–2.01 Å, 2 Sr at 2.53 Å
Volume 158.2 Å³ per formula unit, formation energy -2942 kJ/mol

### Na4LaZrSi2PO12
Space group Cc (No. 9), 84 atoms in the conventional cell
Cell: a = 15.448 Å, b = 9.313 Å, c = 9.023 Å, β = 124.29 °
Na ×4; neighbours 7 O at 2.23–2.67 Å
Na ×4; neighbours 8 O at 2.29–3.04 Å
Na ×4; neighbours 7 O at 2.38–2.94 Å
Na ×4; neighbours 5 O at 2.26–2.72 Å
La ×4; neighbours 8 O at 2.28–2.83 Å
Zr ×4; neighbours 6 O at 2.02–2.23 Å
Si ×4; neighbours 4 O at 1.60–1.66 Å
Si ×4; neighbours 4 O at 1.59–1.65 Å
P ×4; neighbours 4 O at 1.52–1.58 Å
O ×4; neighbours 1 P at 1.52 Å, 1 Na at 2.23 Å, 1 La at 2.37 Å
O ×4; neighbours 1 Si at 1.61 Å, 3 Na at 2.46–2.51 Å, 1 La at 2.51 Å
O ×4; neighbours 1 Si at 1.59 Å, 1 La at 2.28 Å, 2 Na at 2.29–2.97 Å
O ×4; neighbours 1 Si at 1.65 Å, 1 Zr at 2.05 Å, 2 Na at 2.38–2.69 Å
O ×4; neighbours 1 Si at 1.66 Å, 1 Zr at 2.09 Å, 1 Na at 2.47 Å, 1 La at 2.70 Å
O ×4; neighbours 1 P at 1.58 Å, 1 Zr at 2.23 Å, 1 La at 2.83 Å, 2 Na at 2.94 Å
O ×4; neighbours 1 Si at 1.62 Å, 3 Na at 2.41–2.58 Å, 1 La at 2.46 Å
O ×4; neighbours 1 Si at 1.60 Å, 2 Na at 2.39–2.43 Å, 1 La at 2.43 Å
O ×4; neighbours 1 P at 1.52 Å, 3 Na at 2.37–2.67 Å, 1 La at 2.57 Å
O ×4; neighbours 1 P at 1.55 Å, 1 Zr at 2.20 Å, 3 Na at 2.59–2.76 Å
O ×4; neighbours 1 Si at 1.63 Å, 1 Zr at 2.02 Å, 2 Na at 2.58–3.04 Å
O ×4; neighbours 1 Si at 1.65 Å, 1 Zr at 2.09 Å, 3 Na at 2.26–2.54 Å
Volume 268.1 Å³ per formula unit, formation energy -6061 kJ/mol

### InCN2
Space group P-3m1 (No. 164), 8 atoms in the conventional cell
Cell: a = 3.450 Å, c = 11.113 Å
In ×1; neighbours 6 N at 2.27 Å
In ×1; neighbours 6 N at 2.81 Å
C ×2; neighbours 2 N at 1.18–1.30 Å
N ×2; neighbours 1 C at 1.30 Å, 3 In at 2.27 Å
N ×2; neighbours 1 C at 1.18 Å, 3 In at 2.81 Å
Volume 57.3 Å³ per formula unit, formation energy 82 kJ/mol